Crystal structures of MgCr2W2O8 (computed, ±8 kJ/mol)

a) P-1, 133.5 Å³ per formula unit, relative energy 18.2 kJ/mol
   Mg: 6 O at 1.91–2.05 Å
   Cr: 6 O at 1.94–2.06 Å
   W: 6 O at 1.90–2.18 Å, 1 W at 2.47 Å
   O: 1 to 2 W at 1.90–2.18 Å, 0 to 1 Mg at 1.91–2.05 Å, 1 to 2 Cr at 1.94–2.06 Å

b) P1, 157.6 Å³ per formula unit, relative energy 163.9 kJ/mol
   Mg: 4 O at 1.92–2.04 Å
   Cr: 5 O at 1.98–2.20 Å
   W: 6 O at 1.84–2.05 Å, 1 W at 2.64 Å
   O: 1 to 2 W at 1.84–2.05 Å, 0 to 2 Cr at 1.98–2.20 Å, 0 to 1 Mg at 1.92–2.04 Å

c) C2/m, 133.0 Å³ per formula unit, relative energy 0.0 kJ/mol
   Mg: 6 O at 1.90–2.06 Å
   Cr: 6 O at 1.89–2.21 Å
   W: 6 O at 1.99–2.12 Å, 1 W at 2.44 Å
   O: 0 to 1 Mg at 1.90–2.06 Å, 1 to 2 W at 1.99–2.12 Å, 1 to 2 Cr at 1.89–2.21 Å

Crystal structures of MgCr4O8 (±2 kcal/mol)

a) P1, 124.9 Å³ per formula unit, energy above the lowest 35.5 kcal/mol
   Mg: 6 O at 1.92–2.04 Å
   Cr: 6 O at 1.78–2.06 Å
   O: 3 Cr at 1.78–2.06 Å, 0 to 1 Mg at 1.92–2.04 Å

b) Cm, 137.4 Å³ per formula unit, energy above the lowest 20.2 kcal/mol
   Mg: 4 O at 1.89–1.95 Å
   Cr: 4 to 6 O at 1.76–2.07 Å
   O: 2 to 4 Cr at 1.76–2.07 Å, 0 to 1 Mg at 1.89–1.95 Å

c) C2, 138.8 Å³ per formula unit, energy above the lowest 0.0 kcal/mol
   Mg: 4 O at 1.95 Å
   Cr: 6 O at 1.81–2.00 Å
   O: 0 to 1 Mg at 1.95 Å, 3 Cr at 1.81–2.00 Å

Crystal structures of MgCr4V2O12 (±7 meV/atom)

A) P1, 186.9 Å³ per formula unit, energy above the lowest 25 meV/atom; a = 4.652 Å, b = 4.687 Å, c = 8.576 Å, α = 89.7 °, β = 89.8 °, γ = 88.0 °
   Mg: 6 O at 1.88–2.06 Å
   V: 6 O at 1.76–2.42 Å
   Cr: 6 O at 1.74–2.07 Å
   O: 1 V at 1.76–2.42 Å, 2 Cr at 1.74–2.07 Å, 0 to 1 Mg at 1.88–2.06 Å
B) P2, 184.1 Å³ per formula unit, energy above the lowest 0 meV/atom; a = 4.641 Å, b = 8.544 Å, c = 4.645 Å, β = 90.8 °
   Mg: 6 O at 1.87–2.08 Å
   V: 6 O at 1.76–1.99 Å
   Cr: 6 O at 1.91–2.03 Å
   O: 2 Cr at 1.91–2.03 Å, 1 V at 1.76–1.99 Å, 0 to 1 Mg at 1.87–2.08 Å
C) P1, 222.7 Å³ per formula unit, energy above the lowest 38 meV/atom; a = 5.104 Å, b = 5.138 Å, c = 8.832 Å, α = 93.6 °, β = 95.0 °, γ = 104.3 °
   Mg: 5 O at 1.92–2.11 Å
   V: 4 to 5 O at 1.68–1.98 Å
   Cr: 4 to 6 O at 1.71–2.20 Å
   O: 0 to 1 V at 1.68–1.98 Å, 0 to 1 Mg at 1.92–2.11 Å, 1 to 2 Cr at 1.71–2.20 Å

Crystal structures of MgCrBiO5 (±5 kJ/mol)

1) P2_1/c, 108.8 Å³ per formula unit, relative energy 0.0 kJ/mol; a = 5.259 Å, b = 11.582 Å, c = 7.743 Å, β = 112.7 °
   Mg (0.450, 0.919, 0.825): 6 O at 2.03–2.14 Å
   Cr (0.808, 0.649, 0.025): 4 O at 1.68–1.72 Å
   Bi (0.930, 0.095, 0.819): 6 O at 2.14–2.77 Å
   O (0.271, 0.074, 0.677): 1 Cr at 1.70 Å, 1 Mg at 2.14 Å, 1 Bi at 2.45 Å
   O (0.708, 0.932, 0.675): 1 Cr at 1.72 Å, 1 Mg at 2.10 Å, 1 Bi at 2.27 Å
   O (0.851, 0.174, 0.371): 1 Cr at 1.68 Å, 1 Mg at 2.03 Å, 1 Bi at 2.77 Å
   O (0.236, 0.525, 0.483): 2 Mg at 2.06–2.13 Å, 2 Bi at 2.14–2.19 Å
   O (0.326, 0.286, 0.513): 1 Cr at 1.71 Å, 1 Mg at 2.05 Å, 1 Bi at 2.47 Å
2) Pbca, 103.0 Å³ per formula unit, relative energy 22.5 kJ/mol; a = 5.344 Å, b = 14.979 Å, c = 10.290 Å
   Mg (0.563, 0.065, 0.866): 6 O at 2.06–2.25 Å
   Cr (0.946, 0.908, 0.895): 4 O at 1.63–1.77 Å
   Bi (0.013, 0.271, 0.357): 5 O at 2.14–2.41 Å
   O (0.891, 0.798, 0.837): 1 Cr at 1.77 Å, 2 Bi at 2.31–2.41 Å
   O (0.318, 0.441, 0.531): 1 Cr at 1.68 Å, 2 Mg at 2.14–2.23 Å
   O (0.305, 0.356, 0.271): 2 Mg at 2.06–2.25 Å, 2 Bi at 2.14–2.20 Å
   O (0.581, 0.970, 0.714): 1 Cr at 1.63 Å, 1 Mg at 2.11 Å
   O (0.164, 0.620, 0.517): 1 Cr at 1.76 Å, 1 Mg at 2.07 Å, 1 Bi at 2.29 Å

Crystal structures of MgCrF6

a) P1, 103.3 Å³ per formula unit, energy above the lowest 73.2 kJ/mol; a = 5.099 Å, b = 5.102 Å, c = 5.345 Å, α = 62.4 °, β = 62.6 °, γ = 61.8 °
   Mg (0.668, 0.669, 0.984): 6 F at 1.95–2.05 Å
   Cr (0.011, 0.011, 0.980): 6 F at 1.79–1.85 Å
   F (0.801, 0.047, 0.762): 1 Cr at 1.82 Å, 1 Mg at 1.99 Å
   F (0.390, 0.797, 0.760): 1 Cr at 1.85 Å, 1 Mg at 1.96 Å
   F (0.901, 0.657, 0.203): 1 Cr at 1.83 Å, 1 Mg at 1.98 Å
   F (0.653, 0.244, 0.204): 1 Cr at 1.85 Å, 1 Mg at 1.95 Å
   F (0.235, 0.902, 0.210): 1 Cr at 1.79 Å, 1 Mg at 2.03 Å
   F (0.055, 0.386, 0.754): 1 Cr at 1.79 Å, 1 Mg at 2.05 Å

b) R-3, 94.3 Å³ per formula unit, energy above the lowest 0.0 kJ/mol; a = 4.981 Å, c = 13.149 Å
   Mg (0.333, 0.667, 0.167): 6 F at 1.97 Å
   Cr (0.667, 0.333, 0.333): 6 F at 1.81 Å
   F (0.270, 0.317, 0.080): 1 Cr at 1.81 Å, 1 Mg at 1.97 Å

Crystal structures of MgCrGaO4 (±7 meV/atom)

a) Amm2, 74.2 Å³ per formula unit, relative energy 39 meV/atom; a = 2.897 Å, b = 6.296 Å, c = 8.142 Å
   Mg (0.000, 0.500, 0.298): 4 O at 1.90–2.00 Å
   Cr (0.000, 0.500, 0.973): 6 O at 1.96–2.02 Å
   Ga (0.500, 0.500, 0.588): 5 O at 1.81–2.01 Å
   O (0.000, 0.814, 0.997): 1 Cr at 1.98 Å, 1 Mg at 2.00 Å, 2 Ga at 2.01 Å
   O (0.500, 0.500, 0.811): 1 Ga at 1.81 Å, 2 Cr at 1.96 Å
   O (0.500, 0.500, 0.147): 2 Mg at 1.90 Å, 2 Cr at 2.02 Å
b) Pm, 73.7 Å³ per formula unit, relative energy 0 meV/atom; a = 5.067 Å, b = 2.855 Å, c = 5.197 Å, β = 101.6 °
   Mg (0.967, 0.000, 0.466): 6 O at 1.96–2.17 Å
   Cr (0.495, 0.000, 0.532): 6 O at 1.96–2.06 Å
   Ga (0.073, 0.500, 0.961): 5 O at 1.93–1.96 Å
   O (0.200, 0.000, 0.206): 2 Ga at 1.93 Å, 1 Mg at 1.96 Å, 1 Cr at 2.02 Å
   O (0.261, 0.500, 0.666): 1 Ga at 1.96 Å, 2 Cr at 2.06 Å, 2 Mg at 2.17 Å
   O (0.832, 0.000, 0.813): 2 Ga at 1.93 Å, 1 Cr at 2.01 Å, 1 Mg at 2.06 Å
   O (0.683, 0.500, 0.383): 2 Cr at 1.96 Å, 2 Mg at 2.01 Å
c) Amm2, 74.9 Å³ per formula unit, relative energy 185 meV/atom; a = 2.944 Å, b = 6.273 Å, c = 8.117 Å
   Mg (0.000, 0.000, 0.703): 4 O at 1.89–2.04 Å
   Cr (0.500, 0.000, 0.416): 5 O at 1.88–2.00 Å
   Ga (0.000, 0.000, 0.030): 6 O at 1.94–2.07 Å
   O (0.500, 0.000, 0.850): 2 Mg at 1.89 Å, 2 Ga at 2.07 Å
   O (0.000, 0.812, 0.498): 1 Ga at 1.97 Å, 2 Cr at 2.00 Å, 1 Mg at 2.04 Å
   O (0.500, 0.000, 0.185): 1 Cr at 1.88 Å, 2 Ga at 1.94 Å